Crystal structure (computed, from a machine-learned potential, ±3 kJ/mol per atom)

### CoF3
Space group R-3c (No. 167), 24 atoms in the conventional cell
Cell: a = 4.933 Å, c = 13.230 Å
Co ×6 at 0.6667 0.3333 0.3333; neighbours 6 F at 1.90 Å
F ×18 at 0.0000 0.3777 0.2500; neighbours 2 Co at 1.90 Å
Volume 46.4 Å³ per formula unit, formation energy -787 kJ/mol